Crystal structures (calculated, ±0.05 eV/atom)

### LiCo3MnO8
Space group C2/m (No. 12), 26 atoms in the conventional cell
Cell: a = 9.688 Å, b = 5.594 Å, c = 5.746 Å, β = 124.41 °
Li ×2 at 0.5000 0.0000 0.0000; neighbours 6 O at 2.11 Å
Mn ×2 at 0.5000 0.5000 0.5000; neighbours 6 O at 1.90 Å
Co ×4 at 0.2500 0.7500 0.5000; neighbours 6 O at 1.86–1.88 Å
Co ×2 at 0.0000 0.5000 0.5000; neighbours 6 O at 1.86–1.88 Å
O ×4 at 0.2683 0.0000 0.3058; neighbours 3 Co at 1.86 Å
O ×4 at 0.7376 0.5000 0.7068; neighbours 2 Co at 1.88 Å, 1 Mn at 1.90 Å, 1 Li at 2.11 Å
O ×8 at 0.9853 0.2521 0.7068; neighbours 2 Co at 1.88 Å, 1 Mn at 1.90 Å, 1 Li at 2.12 Å
Volume 128.5 Å³ per formula unit, formation energy -1.395 eV/atom

### Na6Mg3Si2GeS4O24
Space group P1 (No. 1), 120 atoms in the conventional cell
Cell: a = 8.703 Å, b = 8.739 Å, c = 21.615 Å, α = 86.93 °, β = 89.81 °, γ = 61.40 °
Na: neighbours 6 to 8 O at 2.25–3.01 Å
Mg: neighbours 5 to 6 O at 1.90–2.48 Å
Si: neighbours 4 O at 1.58–1.75 Å
Ge: neighbours 4 to 5 O at 1.71–1.99 Å
S: neighbours 4 O at 1.43–1.53 Å
O: neighbours 0 to 1 S at 1.43–1.53 Å, 0 to 1 Mg at 1.90–2.48 Å, 0 to 3 Na at 2.25–3.01 Å, 0 to 1 Si at 1.58–1.75 Å, 0 to 1 Ge at 1.71–1.99 Å
Volume 480.3 Å³ per formula unit, formation energy -2.282 eV/atom

### Sr2AuN
Space group Cmcm (No. 63), 16 atoms in the conventional cell
Cell: a = 3.754 Å, b = 19.001 Å, c = 5.205 Å
Sr ×4 at 0.0000 0.7858 0.7500; neighbours 4 N at 2.60–2.64 Å, 1 Au at 3.33 Å
Sr ×4 at 0.5000 0.9002 0.2500; neighbours 2 N at 2.56 Å, 6 Au at 3.24–3.41 Å
Au ×4 at 0.0000 0.9610 0.7500; neighbours 2 Au at 3.00 Å, 7 Sr at 3.24–3.41 Å
N ×4 at 0.0000 0.8086 0.2500; neighbours 6 Sr at 2.56–2.64 Å
Volume 92.8 Å³ per formula unit, formation energy -0.615 eV/atom

### Cs2TlYI6
Space group Fm-3m (No. 225), 40 atoms in the conventional cell
Cell: a = 12.491 Å
Cs ×8 at 0.7500 0.2500 0.7500; neighbours 12 I at 4.42 Å
Y ×4 at 0.0000 0.5000 0.0000; neighbours 6 I at 2.98 Å
Tl ×4 at 0.5000 0.5000 0.0000; neighbours 6 I at 3.27 Å
I ×24 at 0.7384 0.0000 0.0000; neighbours 1 Y at 2.98 Å, 1 Tl at 3.27 Å, 4 Cs at 4.42 Å
Volume 487.2 Å³ per formula unit, formation energy -1.480 eV/atom

### Er5Ni2In
Space group I4/mcm (No. 140), 32 atoms in the conventional cell
Cell: a = 7.598 Å, c = 13.034 Å
Er ×4 at 0.0000 0.0000 0.5000; neighbours 4 Ni at 2.99 Å, 2 In at 3.26 Å, 8 Er at 3.36 Å
Er ×16 at 0.6598 0.1598 0.1359; neighbours 3 Ni at 2.83–2.88 Å, 2 In at 3.22 Å, 11 Er at 3.36–4.04 Å
In ×4 at 0.5000 0.5000 0.2500; neighbours 10 Er at 3.22–3.26 Å
Ni ×8 at 0.1283 0.6283 0.0000; neighbours 1 Ni at 2.76 Å, 8 Er at 2.83–2.99 Å
Volume 188.1 Å³ per formula unit, formation energy -0.415 eV/atom

### CoNi2S4
Space group Imma (No. 74), 28 atoms in the conventional cell
Cell: a = 6.607 Å, b = 6.663 Å, c = 9.368 Å
Co ×4 at 0.2500 0.7500 0.7500; neighbours 6 S at 2.25 Å
Ni ×4 at 0.5000 0.7500 0.3735; neighbours 4 S at 2.18 Å
Ni ×4 at 0.0000 0.0000 0.5000; neighbours 6 S at 2.27 Å
S ×8 at 0.2338 0.7500 0.5104; neighbours 3 Ni at 2.18–2.27 Å, 1 Co at 2.25 Å
S ×8 at 0.0000 0.9784 0.7425; neighbours 2 Ni at 2.19–2.28 Å, 2 Co at 2.25 Å
Volume 103.1 Å³ per formula unit, formation energy -0.521 eV/atom

Crystal structures (±0.7 kcal/mol per atom)

### SrTiP2O8
Space group P-1 (No. 2), 24 atoms in the conventional cell
Cell: a = 5.356 Å, b = 6.979 Å, c = 9.053 Å, α = 108.41 °, β = 100.34 °, γ = 98.75 °
Sr ×2 at 0.2311 0.7774 0.0510; neighbours 9 O at 2.39–3.35 Å
Ti ×2 at 0.6597 0.8328 0.5586; neighbours 6 O at 1.78–2.18 Å
P ×2 at 0.4213 0.4351 0.2257; neighbours 4 O at 1.48–1.59 Å
P ×2 at 0.8458 0.0333 0.3025; neighbours 4 O at 1.50–1.58 Å
O ×2 at 0.8284 0.5535 0.8725; neighbours 1 P at 1.50 Å, 2 Sr at 2.42–2.60 Å
O ×2 at 0.6519 0.4698 0.1607; neighbours 1 P at 1.48 Å, 1 Sr at 2.39 Å
O ×2 at 0.6081 0.7743 0.7398; neighbours 1 P at 1.58 Å, 1 Ti at 1.87 Å, 1 Sr at 2.99 Å
O ×2 at 0.9412 0.0927 0.6831; neighbours 1 P at 1.55 Å, 1 Ti at 2.03 Å, 1 Sr at 2.67 Å
O ×2 at 0.9859 0.7499 0.5836; neighbours 1 P at 1.56 Å, 1 Ti at 1.92 Å
O ×2 at 0.2631 0.9972 0.8698; neighbours 1 P at 1.50 Å, 3 Sr at 2.59–3.35 Å
O ×2 at 0.4716 0.6048 0.3994; neighbours 1 P at 1.59 Å, 1 Ti at 1.78 Å
O ×2 at 0.6188 0.9765 0.3813; neighbours 1 P at 1.58 Å, 2 Ti at 2.14–2.18 Å, 1 Sr at 3.07 Å
Volume 153.9 Å³ per formula unit, formation energy −806 kcal/mol

### K2Nb3S6
Space group Amm2 (No. 38), 44 atoms in the conventional cell
Cell: a = 15.663 Å, b = 10.132 Å, c = 5.850 Å
K ×4 at 0.0000 0.1665 0.8335; neighbours 6 S at 3.07 Å
K ×4 at 0.5000 0.6668 0.0002; neighbours 6 S at 3.09 Å
Nb ×8 at 0.7510 0.6672 0.0005; neighbours 6 S at 2.48 Å
Nb ×4 at 0.7514 0.5000 0.4988; neighbours 6 S at 2.48–2.49 Å
S ×4 at 0.6527 0.5000 0.1681; neighbours 3 Nb at 2.48 Å, 2 K at 3.09 Å
S ×8 at 0.6527 0.3347 0.6658; neighbours 3 Nb at 2.48 Å, 2 K at 3.09 Å
S ×4 at 0.8493 0.5000 0.1633; neighbours 3 Nb at 2.48 Å, 2 K at 3.07 Å
S ×8 at 0.8493 0.3347 0.6683; neighbours 3 Nb at 2.48 Å, 2 K at 3.07 Å
Volume 232.1 Å³ per formula unit, formation energy −359 kcal/mol